# Relaxed crystal structure (calculated, from a machine-learned potential, ±0.03 eV/atom)

MoO4
Space group C2/m (No. 12), 20 atoms in the conventional cell
Cell: a = 12.663 Å, b = 3.695 Å, c = 7.283 Å, β = 117.32 °
Mo ×4 at 0.2293 0.5000 0.2903; neighbours 6 O at 1.68–2.54 Å
O ×4 at 0.1336 0.5000 0.0352; neighbours 1 Mo at 1.69 Å
O ×4 at 0.7845 0.0000 0.6295; neighbours 3 Mo at 1.97–2.24 Å
O ×4 at 0.8655 0.0000 0.3037; neighbours 1 Mo at 1.68 Å
O ×4 at 0.0408 0.5000 0.3324; neighbours 1 Mo at 2.54 Å
Volume 75.7 Å³ per formula unit, formation energy −0.985 eV/atom